## Lowest-energy products of mixtures of solids, 0 K (computed)

SmBr3 + PBr5: no products of lower energy found
PdCl2 + CoCl2: no products of lower energy found
Hg2Cl2 + SnCl2: no products of lower energy found
3 TcI4 + 4 In -> 3 Tc + 4 InI3   -720 ± 40 kJ/mol
2 V2O5 + 7 Na -> Na4VO4 + 3 NaVO2   -1415 ± 40 kJ/mol
NdN + Zn3N2: no products of lower energy found
Gd2Te3 + Al: no products of lower energy found
WF6 + VF5: no products of lower energy found
3 Na2S + 2 Y -> 5 Na + YS + NaYS2   -164 ± 40 kJ/mol
PdBr2 + CaBr2: no products of lower energy found

HoI3 + TaI5: no products of lower energy found
3 CuSe + 3 Ni = Cu + Cu2Se + Ni3Se2   -1.23 ± 0.3 eV
CdF2 + Bi: no products of lower energy found
GdN + Sr: no products of lower energy found

CoF3 + SmF3: no products of lower energy found
YbCl3 + HfCl4: no products of lower energy found
Np2S5 + Sb2S3: no products of lower energy found
Np2O5 + 5 Mg -> 2 Np + 5 MgO   -843 ± 20 kJ/mol
2 TlCl + SnCl4 -> Tl2SnCl6   -87 ± 6 kJ/mol
KCl + Co: no products of lower energy found

17 BeCl2 + 19 Zr -> Be17Zr2 + 17 ZrCl2
Formation energies (eV): BeCl2 -5.1908; Zr 0.0000; Be17Zr2 -4.6098; ZrCl2 -5.7731.
ΔE = 1×(-4.6098) + 17×(-5.7731) − 17×(-5.1908) − 19×(0.0000) ≈ -14.51 ± 0.8 eV

ThF4 + Cu: no products of lower energy found

10 GaBr3 + 10 Cr -> 9 CrBr2 + 6 GaBr2 + CrGa4
Formation energies (eV): GaBr3 -3.8698; Cr 0.0000; CrBr2 -3.0039; GaBr2 -2.6897; CrGa4 -0.7386.
ΔE = 9×(-3.0039) + 6×(-2.6897) + 1×(-0.7386) − 10×(-3.8698) − 10×(0.0000) ≈ -5.21 ± 0.8 eV

NdI3 + TmI3: no products of lower energy found

GeS2 + MoS2: no products of lower energy found

Au2O3 + Ac2O3: no products of lower energy found

6 MoTe2 + 18 Cs2Te -> 5 Cs5Te3 + 9 CsTe + 2 CsMo3Te3
Formation energies (eV): MoTe2 -1.023; Cs2Te -3.675; Cs5Te3 -9.641; CsTe -2.177; CsMo3Te3 -4.100.
ΔE = 5×(-9.641) + 9×(-2.177) + 2×(-4.100) − 6×(-1.023) − 18×(-3.675) ≈ -3.71 ± 1.2 eV

3 MnF4 + 2 Ga -> 2 GaF3 + 3 MnF2
Formation energies (eV): MnF4 -11.49; Ga 0.00; GaF3 -11.76; MnF2 -8.97.
ΔE = 2×(-11.76) + 3×(-8.97) − 3×(-11.49) − 2×(0.00) = -15.96 ± 0.3 eV

IrS2 + 2 Eu → Ir + 2 EuS   -823 ± 16 kJ/mol
PdF4 + 2 CsF → Cs2PdF6   -285 ± 6 kJ/mol

H2S + P2S5: no products of lower energy found

PtCl2 + WCl4 ⟶ Pt + WCl6
Formation energies (kJ/mol): PtCl2 -132; WCl4 -467; Pt 0; WCl6 -613.
ΔE = 1×(0) + 1×(-613) − 1×(-132) − 1×(-467) = -14 ± 15 kJ/mol

2 GdCl3 + 3 Sm ⟶ 2 Gd + 3 SmCl2
Formation energies (kJ/mol): GdCl3 -1016; Sm 0; Gd 0; SmCl2 -802.
ΔE = 2×(0) + 3×(-802) − 2×(-1016) − 3×(0) = -374 ± 20 kJ/mol

TbCl3 + Ru: no products of lower energy found

NaF + LiF: no products of lower energy found

AcN + BN: no products of lower energy found